Crystal structure (computed, machine-learned potential, ±0.03 eV/atom)

### MoWTeSe2S
Space group P3m1 (No. 156), 12 atoms in the conventional cell
Cell: a = 3.295 Å, c = 35.087 Å
Te ×1 at 0.3333 0.6667 0.0392; neighbours 3 Mo at 2.68 Å, 6 Te at 3.30 Å
Te ×1 at 0.3333 0.6667 0.1467; neighbours 3 Mo at 2.68 Å, 6 Te at 3.30 Å
Mo ×1 at 0.0000 0.0000 0.0929; neighbours 6 Te at 2.68 Å, 6 Mo at 3.30 Å
Mo ×1 at 0.0000 0.0000 0.4719; neighbours 6 Se at 2.52 Å
W ×1 at 0.3333 0.6667 0.2881; neighbours 6 Se at 2.53 Å
W ×1 at 0.3333 0.6667 0.6500; neighbours 6 S at 2.44 Å
Se ×1 at 0.0000 0.0000 0.3356; neighbours 3 W at 2.53 Å
Se ×1 at 0.3333 0.6667 0.4246; neighbours 3 Mo at 2.52 Å
Se ×1 at 0.3333 0.6667 0.5192; neighbours 3 Mo at 2.52 Å
Se ×1 at 0.0000 0.0000 0.2406; neighbours 3 W at 2.53 Å
S ×1 at 0.0000 0.0000 0.6934; neighbours 3 W at 2.44 Å
S ×1 at 0.0000 0.0000 0.6066; neighbours 3 W at 2.44 Å
Volume 165.0 Å³ per formula unit, formation energy -0.595 eV/atom